## LiMnSiO4 polymorphs (computed, machine-learned potential, ±1.1 kcal/mol)

1) P4_322, 63.5 Å³ per formula unit, relative energy 5.7 kcal/mol
   Li: 6 O at 1.94–2.26 Å
   Mn: 6 O at 1.89–2.21 Å
   Si: 4 O at 1.64–1.66 Å
   O: 1 Si at 1.64 Å, 1 Mn at 1.89 Å, 2 Li at 1.94–2.26 Å
   O: 1 Si at 1.66 Å, 2 Mn at 1.95–2.21 Å, 1 Li at 2.04 Å
2) Pnma, 67.0 Å³ per formula unit, relative energy 2.2 kcal/mol
   Li: 4 O at 1.98–2.11 Å
   Mn: 6 O at 1.86–2.20 Å
   Si: 4 O at 1.62–1.68 Å
   O: 1 Si at 1.62 Å, 1 Mn at 1.86 Å, 1 Li at 1.98 Å
   O: 1 Si at 1.68 Å, 2 Mn at 2.03 Å, 1 Li at 2.11 Å
   O: 1 Si at 1.62 Å, 1 Li at 1.99 Å, 2 Mn at 2.20 Å
3) P2_12_12_1, 68.6 Å³ per formula unit, relative energy 0.0 kcal/mol
   Li: 6 O at 2.06–2.21 Å
   Mn: 6 O at 1.89–2.33 Å
   Si: 4 O at 1.61–1.65 Å
   O: 1 Si at 1.63 Å, 1 Mn at 1.89 Å, 2 Li at 2.16–2.21 Å
   O: 1 Si at 1.61 Å, 1 Mn at 1.94 Å, 2 Li at 2.06–2.12 Å
   O: 1 Si at 1.65 Å, 2 Mn at 2.01–2.15 Å, 1 Li at 2.15 Å
   O: 1 Si at 1.64 Å, 2 Mn at 1.90–2.33 Å, 1 Li at 2.07 Å

---

## MnSiO3 polymorphs (±7 meV/atom)

A) P2_1/c, 56.1 Å³ per formula unit, relative energy 5 meV/atom; a = 9.598 Å, b = 9.134 Å, c = 5.269 Å, β = 103.5 °
   Mn: 6 O at 2.05–2.63 Å
   Si: 4 O at 1.59–1.67 Å
   O: 1 to 2 Si at 1.59–1.67 Å, 1 to 3 Mn at 2.05–2.63 Å
B) P-1, 57.0 Å³ per formula unit, relative energy 0 meV/atom; a = 6.684 Å, b = 7.572 Å, c = 15.919 Å, α = 91.8 °, β = 96.2 °, γ = 94.7 °
   Mn: 5 to 6 O at 1.98–2.53 Å
   Si: 4 O at 1.59–1.67 Å
   O: 1 to 2 Si at 1.59–1.67 Å, 0 to 3 Mn at 1.98–2.53 Å
C) P-1, 61.9 Å³ per formula unit, relative energy 284 meV/atom; a = 6.253 Å, b = 8.965 Å, c = 11.839 Å, α = 70.2 °, β = 86.7 °, γ = 82.7 °
   Mn: 5 to 7 O at 1.87–2.70 Å, 0 to 1 Mn at 2.81 Å
   Si: 3 to 4 O at 1.58–1.68 Å, 0 to 1 Si at 2.36 Å
   O: 0 to 3 Mn at 1.87–2.70 Å, 0 to 2 Si at 1.58–1.68 Å

---

## MoA2 (Cmce), A = Cl, Br and I (±3 kJ/mol per atom)

- MoCl2: a 13.935 Å, b 11.184 Å, c 11.203 Å, volume per formula unit 72.7 Å³, formation energy from the elements -310 kJ/mol
- MoBr2: a 14.661 Å, b 11.713 Å, c 11.729 Å, volume per formula unit 83.9 Å³, formation energy from the elements -214 kJ/mol
- MoI2: a 15.691 Å, b 12.503 Å, c 12.510 Å, volume per formula unit 102.3 Å³, formation energy from the elements -119 kJ/mol

---

## TMo2 (Fmmm), T = Ti, Zr and Hf (±5 kJ/mol per atom)

- TiMo2: a 3.139 Å, b 4.535 Å, c 13.250 Å, volume per formula unit 47.2 Å³, shortest distance from T 2.73 Å, formation energy -9 kJ/mol
- ZrMo2: a 3.213 Å, b 4.744 Å, c 13.625 Å, volume per formula unit 51.9 Å³, shortest distance from T 2.87 Å, formation energy 25 kJ/mol
- HfMo2: a 3.216 Å, b 4.745 Å, c 13.501 Å, volume per formula unit 51.5 Å³, shortest distance from T 2.84 Å, formation energy 20 kJ/mol

---

## Mo3Z (Pm-3n), Z = Si, Ge and Sn (±0.05 eV/atom)

| compound | a (Å) | volume per formula unit (Å³) | Z–Mo distance (Å) | energy of formation (eV/atom) |
| --- | --- | --- | --- | --- |
| Mo3Si | 4.874 | 57.9 | 2.72 | -0.297 |
| Mo3Ge | 4.922 | 59.6 | 2.75 | -0.185 |
| Mo3Sn | 5.077 | 65.4 | 2.84 | -0.013 |

---

## MoL3 (R-3m), L = Ni, Pd and Pt (±1.2 kcal/mol per atom)

compound,a (Å),c (Å),volume per formula unit (Å³),shortest distance from L (Å),energy of formation (kcal/mol)
MoNi3,2.596,24.848,48.3,2.49,13
MoPd3,2.751,26.838,58.6,2.71,-6
MoPt3,2.760,27.209,59.8,2.72,-15

---

## MoG3 (P6_3/mmc), G = Co, Rh and Ir (±0.05 eV per atom)

compound: MoCo3, MoRh3, MoIr3
a (Å): 5.090, 5.436, 5.475
c (Å): 4.082, 4.332, 4.378
shortest distance from G (Å): 2.47, 2.67, 2.70
energy of formation (eV per formula unit): -0.12, -1.02, -1.35

---

## Crystal structures (±0.07 eV per atom)

AlMo12S24
Space group Cm (No. 8), 74 atoms in the conventional cell
Cell: a = 11.723 Å, b = 6.807 Å, c = 16.518 Å, β = 90.50 °
Al ×2 at 0.3292 0.0000 0.3323; neighbours 4 S at 2.24 Å
Mo ×4 at 0.2560 0.2291 0.8666; neighbours 6 S at 2.33–2.52 Å, 1 Mo at 2.89 Å
Mo ×4 at 0.4271 0.7129 0.5407; neighbours 6 S at 2.34–2.57 Å, 1 Mo at 2.81 Å
Mo ×4 at 0.5893 0.2135 0.1928; neighbours 6 S at 2.33–2.57 Å, 1 Mo at 2.78 Å
Mo ×2 at 0.3280 0.0000 0.7287; neighbours 6 S at 2.36–2.53 Å, 3 Mo at 2.78–2.89 Å
Mo ×2 at 0.9973 0.0000 0.3964; neighbours 6 S at 2.33–2.57 Å, 1 Mo at 2.83 Å
Mo ×2 at 0.6601 0.0000 0.0586; neighbours 6 S at 2.36–2.53 Å, 3 Mo at 2.77 Å
Mo ×2 at 0.4665 0.0000 0.8666; neighbours 6 S at 2.35–2.54 Å, 1 Mo at 2.78 Å
Mo ×2 at 0.1325 0.0000 0.5389; neighbours 6 S at 2.35–2.58 Å, 3 Mo at 2.81–2.83 Å
Mo ×2 at 0.8038 0.0000 0.1929; neighbours 6 S at 2.33–2.57 Å, 1 Mo at 2.77 Å
S ×2 at 0.1481 0.0000 0.7911; neighbours 3 Mo at 2.36 Å
S ×2 at 0.8190 0.0000 0.4574; neighbours 3 Mo at 2.33–2.36 Å
S ×2 at 0.4764 0.0000 0.1162; neighbours 3 Mo at 2.33–2.36 Å
S ×2 at 0.3208 0.0000 0.9640; neighbours 3 Mo at 2.36 Å
S ×2 at 0.9947 0.0000 0.6412; neighbours 3 Mo at 2.34 Å
S ×2 at 0.6619 0.0000 0.2927; neighbours 3 Mo at 2.35 Å
S ×4 at 0.4180 0.2754 0.7876; neighbours 3 Mo at 2.33–2.36 Å
S ×4 at 0.5844 0.7719 0.4561; neighbours 3 Mo at 2.33–2.37 Å
S ×4 at 0.2519 0.7749 0.1170; neighbours 3 Mo at 2.33–2.36 Å
S ×4 at 0.5815 0.7693 0.9535; neighbours 3 Mo at 2.51 Å
S ×4 at 0.2500 0.7666 0.6233; neighbours 3 Mo at 2.52 Å
S ×4 at 0.4181 0.2690 0.2862; neighbours 1 Al at 2.24 Å, 3 Mo at 2.57 Å
S ×2 at 0.8211 0.0000 0.9575; neighbours 3 Mo at 2.49–2.53 Å
S ×2 at 0.4856 0.0000 0.6250; neighbours 3 Mo at 2.49–2.53 Å
S ×2 at 0.1491 0.0000 0.2854; neighbours 1 Al at 2.24 Å, 3 Mo at 2.57 Å
S ×2 at 0.6561 0.0000 0.7931; neighbours 3 Mo at 2.49–2.54 Å
S ×2 at 0.3273 0.0000 0.4680; neighbours 1 Al at 2.24 Å, 3 Mo at 2.57 Å
S ×2 at 0.9939 0.0000 0.1272; neighbours 3 Mo at 2.49 Å
Volume 659.0 Å³ per formula unit, formation energy −29.15 eV per formula unit

---

Al3Mo4Se8
Space group P1 (No. 1), 30 atoms in the conventional cell
Cell: a = 5.490 Å, b = 10.307 Å, c = 10.754 Å, α = 87.90 °, β = 84.59 °, γ = 87.96 °
Al ×1 at 0.6214 0.0604 0.8423; neighbours 4 Se at 2.33–2.48 Å
Al ×1 at 0.7217 0.8499 0.3418; neighbours 3 Se at 2.37–2.63 Å
Al ×1 at 0.1159 0.2490 0.8012; neighbours 4 Se at 2.37–2.47 Å
Al ×1 at 0.9225 0.4832 0.5858; neighbours 5 Se at 2.37–2.97 Å
Al ×1 at 0.3646 0.2855 0.1449; neighbours 4 Se at 2.48–2.91 Å
Al ×1 at 0.6153 0.4906 0.3027; neighbours 4 Se at 2.33–2.46 Å
Mo ×1 at 0.6028 0.5404 0.8369; neighbours 5 Se at 2.47–2.80 Å, 2 Mo at 2.82–2.84 Å
Mo ×1 at 0.5252 0.7680 0.6863; neighbours 4 Se at 2.44–2.59 Å, 2 Mo at 2.48–2.84 Å
Mo ×1 at 0.0807 0.2167 0.3487; neighbours 6 Se at 2.49–3.16 Å, 1 Mo at 2.89 Å
Mo ×1 at 0.0733 0.9841 0.2070; neighbours 4 Se at 2.46–2.53 Å, 2 Mo at 2.89 Å
Mo ×1 at 0.1399 0.8922 0.6543; neighbours 2 Mo at 2.48–2.74 Å, 5 Se at 2.50–3.37 Å
Mo ×1 at 0.0564 0.6458 0.7495; neighbours 4 Se at 2.57–2.68 Å, 2 Mo at 2.74–2.82 Å
Mo ×1 at 0.5470 0.0729 0.2574; neighbours 4 Se at 2.43–2.63 Å, 1 Mo at 2.89 Å
Mo ×1 at 0.4165 0.7723 0.1354; neighbours 6 Se at 2.43–2.90 Å
Se ×1 at 0.5459 0.0157 0.6390; neighbours 1 Al at 2.33 Å, 2 Mo at 2.59 Å
Se ×1 at 0.4990 0.2804 0.8887; neighbours 3 Al at 2.40–2.79 Å, 1 Mo at 2.79 Å
Se ×1 at 0.3621 0.7374 0.9035; neighbours 5 Mo at 2.44–3.37 Å
Se ×1 at 0.4356 0.5362 0.6295; neighbours 3 Mo at 2.49–2.59 Å, 2 Al at 2.71–2.97 Å
Se ×1 at 0.9970 0.4517 0.9053; neighbours 1 Al at 2.45 Å, 2 Mo at 2.48–2.57 Å
Se ×1 at 0.0383 0.0193 0.8609; neighbours 2 Al at 2.34–2.47 Å, 1 Mo at 2.63 Å
Se ×1 at 0.2133 0.9933 0.4168; neighbours 4 Mo at 2.46–2.72 Å
Se ×1 at 0.0177 0.4703 0.3552; neighbours 2 Al at 2.33–2.49 Å, 1 Mo at 2.63 Å
Se ×1 at 0.9679 0.2536 0.6009; neighbours 2 Al at 2.37 Å, 1 Mo at 2.76 Å
Se ×1 at 0.9068 0.7404 0.5383; neighbours 3 Mo at 2.50–2.63 Å, 2 Al at 2.63–2.68 Å
Se ×1 at 0.9417 0.7626 0.1496; neighbours 1 Al at 2.48 Å, 3 Mo at 2.53–2.90 Å
Se ×1 at 0.9078 0.2008 0.1377; neighbours 3 Mo at 2.50–2.63 Å, 1 Al at 2.69 Å
Se ×1 at 0.4553 0.9958 0.0567; neighbours 3 Mo at 2.43–2.53 Å, 1 Al at 2.48 Å
Se ×1 at 0.5116 0.2771 0.3986; neighbours 2 Al at 2.46–2.91 Å, 3 Mo at 2.58–3.16 Å
Se ×1 at 0.4800 0.5128 0.0947; neighbours 2 Al at 2.42–2.48 Å, 2 Mo at 2.73–2.80 Å
Se ×1 at 0.4169 0.6917 0.3638; neighbours 2 Al at 2.37–2.39 Å, 1 Mo at 2.56 Å
Volume 302.5 Å³ per formula unit, formation energy −5.77 eV per formula unit

---

Mo3Al4Si2
Space group C2 (No. 5), 36 atoms in the conventional cell
Cell: a = 4.814 Å, b = 8.249 Å, c = 13.334 Å, β = 99.89 °
Al ×4 at 0.1617 0.9583 0.8319; neighbours 2 Al at 2.59 Å, 5 Mo at 2.62–2.77 Å, 3 Si at 2.74–2.79 Å
Al ×4 at 0.6685 0.7105 0.3319; neighbours 2 Si at 2.57–2.60 Å, 5 Mo at 2.58–2.78 Å, 3 Al at 2.72–2.79 Å
Al ×2 at 0.5000 0.2125 0.0000; neighbours 5 Mo at 2.59–2.78 Å, 2 Si at 2.60 Å, 3 Al at 2.73–2.78 Å
Al ×4 at 0.6689 0.0398 0.3349; neighbours 1 Si at 2.55 Å, 5 Mo at 2.59–2.79 Å, 4 Al at 2.59–2.79 Å
Al ×2 at 0.5000 0.5432 0.0000; neighbours 5 Al at 2.59–2.78 Å, 5 Mo at 2.60–2.77 Å
Si ×2 at 0.5000 0.2873 0.5000; neighbours 5 Mo at 2.55–2.80 Å, 2 Al at 2.60 Å
Si ×4 at 0.6660 0.7904 0.8327; neighbours 5 Al at 2.57–2.79 Å, 5 Mo at 2.59–2.79 Å
Si ×2 at 0.5000 0.9635 0.5000; neighbours 5 Mo at 2.55–2.78 Å, 2 Al at 2.55 Å
Mo ×2 at 0.5000 0.6263 0.5000; neighbours 4 Al at 2.59–2.61 Å, 6 Si at 2.75–2.80 Å, 4 Mo at 3.18–3.21 Å
Mo ×4 at 0.6625 0.1225 0.8333; neighbours 7 Al at 2.58–2.77 Å, 3 Si at 2.74–2.79 Å, 4 Mo at 3.21–3.30 Å
Mo ×4 at 0.1749 0.8743 0.3380; neighbours 3 Si at 2.55–2.62 Å, 7 Al at 2.64–2.79 Å, 4 Mo at 3.18–3.30 Å
Mo ×2 at 0.5000 0.8757 0.0000; neighbours 2 Si at 2.59 Å, 8 Al at 2.62–2.78 Å, 4 Mo at 3.21–3.27 Å
Volume 130.4 Å³ per formula unit, formation energy −2.95 eV per formula unit

---

Mo6AlSi
Space group Pm-3 (No. 200), 8 atoms in the conventional cell
Cell: a = 4.906 Å
Al ×1 at 0.5000 0.5000 0.5000; neighbours 12 Mo at 2.75 Å
Si ×1 at 0.0000 0.0000 0.0000; neighbours 12 Mo at 2.74 Å
Mo ×6 at 0.0000 0.5000 0.7517; neighbours 10 Mo at 2.44–3.00 Å, 2 Si at 2.74 Å, 2 Al at 2.75 Å
Volume 118.1 Å³ per formula unit, formation energy −2.11 eV per formula unit
Same arrangement of atoms: Nb6AlSb, V6AlSn, V6GaSb, Nb6AlGa

---

Sm6Mo4Al43
Space group P6_3/mcm (No. 193), 106 atoms in the conventional cell
Cell: a = 10.985 Å, c = 17.759 Å
Sm ×12 at 0.4703 0.4703 0.9050; neighbours 15 Al at 3.06–3.43 Å, 1 Sm at 3.44 Å, 1 Mo at 3.53 Å
Al ×24 at 0.8413 0.2350 0.8360; neighbours 1 Mo at 2.71 Å, 7 Al at 2.71–3.02 Å, 2 Sm at 3.06–3.32 Å
Al ×12 at 0.8403 0.8403 0.3858; neighbours 2 Mo at 2.68 Å, 7 Al at 2.72–2.94 Å, 1 Sm at 3.43 Å
Al ×12 at 0.7466 0.7466 0.9697; neighbours 9 Al at 2.73–2.98 Å, 1 Mo at 2.83 Å, 2 Sm at 3.25–3.26 Å
Al ×12 at 0.8535 0.4487 0.7500; neighbours 1 Mo at 2.69 Å, 7 Al at 2.75–2.83 Å, 2 Sm at 3.09 Å
Al ×12 at 0.7529 0.2471 0.0000; neighbours 6 Al at 2.73–2.84 Å, 4 Sm at 3.09–3.38 Å
Al ×8 at 0.6667 0.3333 0.8730; neighbours 9 Al at 2.71–2.83 Å, 3 Sm at 3.24 Å
Al ×6 at 0.8534 0.8534 0.7500; neighbours 2 Mo at 2.56 Å, 10 Al at 2.79–2.94 Å
Mo ×6 at 0.2685 0.2685 0.7500; neighbours 10 Al at 2.56–2.71 Å, 2 Sm at 3.53 Å
Mo ×2 at 0.0000 0.0000 0.0000; neighbours 12 Al at 2.68–2.83 Å
Volume 928.0 Å³ per formula unit, formation energy −18.46 eV per formula unit
Same arrangement of atoms: Nd6Mo4Al43, Ho6W4Al43, Er6W4Al43, Dy6W4Al43

---

MoTc2Al
Space group P2/m (No. 10), 4 atoms in the conventional cell
Cell: a = 2.707 Å, b = 4.280 Å, c = 5.106 Å, β = 100.50 °
Al ×1 at 0.5000 0.0000 0.0000; neighbours 8 Tc at 2.66–3.00 Å, 4 Mo at 2.66–3.10 Å, 2 Al at 2.71 Å
Tc ×2 at 0.2167 0.5000 0.2427; neighbours 6 Tc at 2.54–3.14 Å, 4 Mo at 2.63–3.13 Å, 4 Al at 2.66–3.00 Å
Mo ×1 at 0.0000 0.0000 0.5000; neighbours 8 Tc at 2.63–3.13 Å, 4 Al at 2.66–3.10 Å, 2 Mo at 2.71 Å
Volume 58.2 Å³ per formula unit, formation energy −0.44 eV per formula unit

---

Th6Mo4Al43
Space group P6_3/mcm (No. 193), 106 atoms in the conventional cell
Cell: a = 11.050 Å, c = 17.909 Å
Th ×12 at 0.4693 0.0000 0.4047; neighbours 15 Al at 3.11–3.43 Å, 1 Th at 3.48 Å, 1 Mo at 3.55 Å
Al ×24 at 0.2335 0.3928 0.3352; neighbours 1 Mo at 2.71 Å, 6 Al at 2.73–2.93 Å, 2 Th at 3.11–3.33 Å
Al ×12 at 0.8401 0.0000 0.8861; neighbours 2 Mo at 2.70–2.71 Å, 7 Al at 2.73–2.97 Å, 1 Th at 3.43 Å
Al ×12 at 0.7480 0.0000 0.4694; neighbours 9 Al at 2.76–2.99 Å, 1 Mo at 2.84 Å, 2 Th at 3.29 Å
Al ×12 at 0.4471 0.5949 0.2500; neighbours 1 Mo at 2.73 Å, 7 Al at 2.76–2.83 Å, 2 Th at 3.11 Å
Al ×12 at 0.2470 0.4940 0.5000; neighbours 6 Al at 2.76–2.86 Å, 4 Th at 3.11–3.41 Å
Al ×8 at 0.3333 0.6667 0.3722; neighbours 9 Al at 2.73–2.83 Å, 3 Th at 3.26 Å
Al ×6 at 0.8540 0.0000 0.2500; neighbours 2 Mo at 2.57 Å, 10 Al at 2.79–2.97 Å
Mo ×6 at 0.2680 0.0000 0.2500; neighbours 10 Al at 2.57–2.73 Å, 2 Th at 3.55 Å
Mo ×2 at 0.0000 0.0000 0.5000; neighbours 12 Al at 2.70–2.84 Å
Volume 946.9 Å³ per formula unit, formation energy −16.91 eV per formula unit
Same arrangement of atoms: U6Nb4Al43, U6Ta4Al43, Tb6Ta4Al43, Ho6Ta4Al43

---

TiMoAl6
Space group P4/mmm (No. 123), 8 atoms in the conventional cell
Cell: a = 3.792 Å, c = 8.448 Å
Ti ×1 at 0.5000 0.5000 0.5000; neighbours 12 Al at 2.68–2.83 Å, 4 Ti at 3.79 Å
Al ×1 at 0.5000 0.5000 0.0000; neighbours 4 Mo at 2.68 Å, 8 Al at 2.85 Å
Al ×1 at 0.0000 0.0000 0.5000; neighbours 4 Ti at 2.68 Å, 8 Al at 2.83 Å
Al ×4 at 0.0000 0.5000 0.2515; neighbours 8 Al at 2.68–2.85 Å, 2 Ti at 2.83 Å, 2 Mo at 2.85 Å
Mo ×1 at 0.0000 0.0000 0.0000; neighbours 12 Al at 2.68–2.85 Å, 4 Mo at 3.79 Å
Volume 121.5 Å³ per formula unit, formation energy −2.90 eV per formula unit
Same arrangement of atoms: TiTaAl6, TaNbAl6, NbMoAl6

---

## Mg14MoAl polymorphs (±2 kcal/mol)

1) P-6m2, 335.2 Å³ per formula unit, relative energy 1.6 kcal/mol; a = 6.225 Å, c = 9.990 Å
   Mg: 10 to 12 Mg at 2.98–3.25 Å, 0 to 2 Al at 3.08–3.11 Å, 0 to 2 Mo at 2.99–3.11 Å
   Al: 12 Mg at 3.08–3.11 Å
   Mo: 12 Mg at 2.99–3.11 Å

2) Amm2, 335.5 Å³ per formula unit, relative energy 0.0 kcal/mol; a = 10.113 Å, b = 6.129 Å, c = 10.825 Å
   Mg: 8 to 12 Mg at 3.00–3.22 Å, 0 to 2 Al at 3.00–3.15 Å, 0 to 2 Mo at 2.96–3.14 Å
   Al: 10 Mg at 3.00–3.15 Å, 2 Mo at 3.06 Å
   Mo: 10 Mg at 2.96–3.14 Å, 2 Al at 3.06 Å